# Relaxed crystal structure (computed, ±0.03 eV/atom)

Na10Al4Zr4Si7S5O48
Space group P1 (No. 1), 234 atoms in the conventional cell
Cell: a = 8.751 Å, b = 15.213 Å, c = 22.140 Å, α = 90.53 °, β = 90.79 °, γ = 90.27 °
Na: neighbours 5 to 9 O at 2.22–3.03 Å
Zr: neighbours 6 O at 1.92–2.30 Å
Al: neighbours 4 to 6 O at 1.74–2.30 Å
Si: neighbours 4 O at 1.59–1.67 Å
S: neighbours 4 O at 1.43–1.50 Å
O: neighbours 0 to 1 S at 1.43–1.50 Å, 0 to 1 Al at 1.74–2.30 Å, 0 to 3 Na at 2.22–3.03 Å, 0 to 1 Si at 1.59–1.67 Å, 0 to 1 Zr at 1.92–2.30 Å
Volume 982.4 Å³ per formula unit, formation energy -2.695 eV/atom